## Relaxed crystal structures (calculated, ±0.7 kcal/mol per atom)

### Ca6Al5TiSi6O25F5
Space group P1 (No. 1), 96 atoms in the conventional cell
Cell: a = 5.332 Å, b = 5.338 Å, c = 37.824 Å, α = 91.84 °, β = 91.87 °, γ = 105.82 °
Ca: neighbours 0 to 1 F at 2.24–2.28 Å, 6 to 8 O at 2.25–3.15 Å
Ti: neighbours 5 to 6 O at 1.72–2.02 Å, 0 to 1 F at 2.07 Å
Al: neighbours 1 to 2 F at 1.79–1.84 Å, 4 to 5 O at 1.82–1.94 Å
Si: neighbours 4 O at 1.62–1.65 Å
O: neighbours 0 to 1 Si at 1.62–1.65 Å, 0 to 2 Ti at 1.72–2.02 Å, 1 to 2 Ca at 2.25–3.15 Å, 0 to 1 Al at 1.82–1.94 Å
F: neighbours 1 to 2 Al at 1.79–1.84 Å, 0 to 1 Ti at 2.07 Å, 1 Ca at 2.24–2.28 Å
Volume 517.2 Å³ per formula unit, formation energy -3916 kcal/mol

---

### Sr2CaAlO4F
Space group Fmmm (No. 69), 72 atoms in the conventional cell
Cell: a = 9.224 Å, b = 9.460 Å, c = 10.932 Å
Sr ×8 at 0.7500 0.2500 0.7500; neighbours 2 F at 2.73 Å, 8 O at 2.77–2.79 Å
Sr ×8 at 0.5000 0.1672 0.0000; neighbours 6 O at 2.41–2.62 Å, 2 F at 2.44 Å
Ca ×8 at 0.3318 0.0000 0.5000; neighbours 6 O at 2.33–2.59 Å, 2 F at 2.48 Å
Al ×8 at 0.5000 0.0000 0.7503; neighbours 4 O at 1.76–1.77 Å
O ×16 at 0.5000 0.6408 0.8545; neighbours 1 Al at 1.76 Å, 3 Sr at 2.41–2.77 Å, 2 Ca at 2.59 Å
O ×16 at 0.8525 0.5000 0.8545; neighbours 1 Al at 1.77 Å, 1 Ca at 2.33 Å, 4 Sr at 2.62–2.79 Å
F ×8 at 0.7500 0.2500 0.0000; neighbours 4 Sr at 2.44–2.73 Å, 2 Ca at 2.48 Å
Volume 119.2 Å³ per formula unit, formation energy -721 kcal/mol


## Crystal structures of NaCaAlSi2O7 (±1.9 kcal/mol)

1) Cmm2, 145.4 Å³ per formula unit, relative energy 1.5 kcal/mol; a = 10.717 Å, b = 10.795 Å, c = 5.027 Å
   Na: 8 O at 2.47–2.81 Å
   Ca: 8 O at 2.34–2.77 Å
   Al: 4 O at 1.75 Å
   Si: 4 O at 1.58–1.67 Å
   O: 1 to 2 Si at 1.58–1.67 Å, 0 to 2 Ca at 2.34–2.77 Å, 0 to 2 Na at 2.47–2.81 Å, 0 to 1 Al at 1.75 Å

2) P-42_1m, 185.2 Å³ per formula unit, relative energy 50.4 kcal/mol; a = 7.657 Å, c = 12.635 Å
   Na: 5 O at 2.27–2.59 Å
   Ca: 5 O at 2.27–2.54 Å, 1 Si at 2.65 Å
   Al: 4 O at 1.74 Å
   Si: 4 O at 1.60–1.65 Å, 0 to 1 Ca at 2.65 Å
   O: 1 to 2 Si at 1.60–1.65 Å, 0 to 1 Al at 1.74 Å, 0 to 2 Ca at 2.27–2.54 Å, 0 to 2 Na at 2.27–2.59 Å

3) Cm, 178.5 Å³ per formula unit, relative energy 48.9 kcal/mol; a = 10.619 Å, b = 10.746 Å, c = 12.514 Å, β = 90.2 °
   Na: 5 to 7 O at 2.24–2.98 Å, 0 to 1 Si at 2.62 Å
   Ca: 5 to 7 O at 2.23–2.75 Å, 0 to 1 Si at 2.66–2.69 Å
   Al: 4 O at 1.72–1.76 Å
   Si: 4 O at 1.59–1.66 Å, 0 to 1 Ca at 2.66–2.69 Å, 0 to 1 Na at 2.62 Å
   O: 1 to 2 Si at 1.59–1.66 Å, 0 to 2 Ca at 2.23–2.75 Å, 0 to 1 Al at 1.72–1.76 Å, 0 to 2 Na at 2.24–2.98 Å

4) P2_12_12_1, 165.3 Å³ per formula unit, relative energy 44.3 kcal/mol; a = 7.578 Å, b = 7.802 Å, c = 11.183 Å
   Na: 6 O at 2.13–2.57 Å
   Ca: 7 O at 2.18–3.00 Å
   Al: 4 O at 1.74 Å
   Si: 4 O at 1.56–1.72 Å
   O: 1 to 2 Si at 1.56–1.72 Å, 0 to 2 Na at 2.13–2.57 Å, 0 to 2 Ca at 2.18–3.00 Å, 0 to 1 Al at 1.74 Å

5) P2_1, 145.5 Å³ per formula unit, relative energy 0.0 kcal/mol; a = 5.034 Å, b = 7.592 Å, c = 7.615 Å, β = 91.2 °
   Na: 8 O at 2.41–2.95 Å
   Ca: 8 O at 2.37–2.70 Å
   Al: 4 O at 1.74–1.77 Å
   Si: 4 O at 1.58–1.66 Å
   O: 1 to 2 Si at 1.58–1.66 Å, 0 to 1 Al at 1.74–1.77 Å, 0 to 2 Na at 2.41–2.95 Å, 0 to 2 Ca at 2.37–2.70 Å


## Crystal structures of Ca8Mn6Al2O23 (±7 meV/atom)

A) P1, 410.1 Å³ per formula unit, energy above the lowest 0 meV/atom; a = 10.501 Å, b = 10.524 Å, c = 14.844 Å, α = 89.9 °, β = 89.8 °, γ = 89.7 °
   Ca: 8 to 12 O at 2.25–3.15 Å
   Mn: 6 O at 1.81–2.23 Å
   Al: 4 to 6 O at 1.73–2.12 Å
   O: 0 to 2 Mn at 1.81–2.23 Å, 0 to 2 Al at 1.73–2.12 Å, 3 to 4 Ca at 2.25–3.15 Å
B) P4/mmm, 409.7 Å³ per formula unit, energy above the lowest 47 meV/atom; a = 7.410 Å, c = 7.462 Å
   Ca: 11 to 12 O at 2.53–2.78 Å
   Mn: 6 O at 1.83–1.91 Å
   Al: 5 O at 1.71–1.84 Å
   O: 0 to 2 Al at 1.71–1.84 Å, 4 Ca at 2.53–2.78 Å, 0 to 2 Mn at 1.83–1.91 Å


## Crystal structures of NaCaAlF6

A) P2_1/c, 113.1 Å³ per formula unit, relative energy 8 meV/atom
   Na: 6 to 7 F at 2.17–2.82 Å
   Ca: 7 F at 2.19–2.47 Å
   Al: 6 F at 1.75–1.84 Å
   F: 1 Al at 1.75–1.84 Å, 0 to 2 Ca at 2.19–2.47 Å, 0 to 2 Na at 2.17–2.82 Å

B) P321, 114.9 Å³ per formula unit, relative energy 0 meV/atom
   Na: 6 F at 2.17–2.30 Å
   Ca: 6 F at 2.25–2.30 Å
   Al: 6 F at 1.80 Å
   F: 1 Al at 1.80 Å, 1 Na at 2.17–2.30 Å, 1 Ca at 2.25–2.30 Å


## Relaxed crystal structures (±5 kJ/mol per atom)

### Ca2Pd2Al
Space group C2/c (No. 15), 20 atoms in the conventional cell
Cell: a = 9.953 Å, b = 5.748 Å, c = 7.690 Å, β = 102.72 °
Ca ×8 at 0.1498 0.6310 0.6491; neighbours 6 Pd at 3.07–3.12 Å, 4 Al at 3.36–3.45 Å, 7 Ca at 3.62–4.13 Å
Al ×4 at 0.0000 0.1210 0.7500; neighbours 4 Pd at 2.50–2.53 Å, 8 Ca at 3.36–3.45 Å
Pd ×8 at 0.8727 0.1313 0.9967; neighbours 2 Al at 2.50–2.53 Å, 2 Pd at 2.81–2.94 Å, 6 Ca at 3.07–3.12 Å
Volume 107.3 Å³ per formula unit, formation energy -357 kJ/mol

---

### CaAl2S4
Space group Fddd (No. 70), 224 atoms in the conventional cell, origin choice 2
Cell: a = 12.020 Å, b = 19.916 Å, c = 20.027 Å
Ca ×16 at 0.6250 0.1250 0.3731; neighbours 8 S at 2.99–3.03 Å
Ca ×8 at 0.6250 0.1250 0.1250; neighbours 8 S at 2.98–3.02 Å
Ca ×8 at 0.6250 0.6250 0.1250; neighbours 8 S at 2.99–3.02 Å
Al ×32 at 0.8771 0.2384 0.2494; neighbours 4 S at 2.22–2.26 Å
Al ×32 at 0.8345 0.0538 0.2502; neighbours 4 S at 2.23–2.26 Å
S ×32 at 0.7353 0.6702 0.2509; neighbours 2 Al at 2.23–2.26 Å, 2 Ca at 2.99 Å
S ×32 at 0.4988 0.5003 0.9155; neighbours 2 Al at 2.26 Å, 2 Ca at 3.02 Å
S ×32 at 0.2490 0.7499 0.9149; neighbours 2 Al at 2.25 Å, 2 Ca at 3.00–3.02 Å
S ×32 at 0.4971 0.0942 0.2489; neighbours 2 Al at 2.22–2.25 Å, 2 Ca at 2.98 Å
Volume 149.8 Å³ per formula unit, formation energy -1142 kJ/mol


## Relaxed crystal structures (±0.7 kcal/mol per atom)

Ca2AlVO5
Space group Ima2 (No. 46), 36 atoms in the conventional cell
Cell: a = 14.300 Å, b = 5.603 Å, c = 5.330 Å
Ca ×8 at 0.3901 0.0311 0.5094; neighbours 8 O at 2.30–2.88 Å
Al ×4 at 0.2500 0.5756 0.5447; neighbours 4 O at 1.74–1.80 Å
V ×4 at 0.0000 0.5000 0.4988; neighbours 6 O at 1.95–2.12 Å
O ×4 at 0.2500 0.6484 0.8746; neighbours 2 Al at 1.79 Å, 2 Ca at 2.35 Å
O ×8 at 0.3542 0.0706 0.9790; neighbours 1 Al at 1.74 Å, 1 V at 2.12 Å, 3 Ca at 2.30–2.88 Å
O ×8 at 0.0150 0.7524 0.2514; neighbours 2 V at 1.95 Å, 4 Ca at 2.46–2.56 Å
Volume 106.8 Å³ per formula unit, formation energy -664 kcal/mol

Ca4Al6WO16
Space group I-43m (No. 217), 54 atoms in the conventional cell
Cell: a = 9.340 Å
Ca ×8 at 0.7511 0.7511 0.2489; neighbours 7 O at 2.29–2.99 Å
Al ×12 at 0.7500 0.0000 0.5000; neighbours 4 O at 1.74 Å
W ×2 at 0.5000 0.5000 0.5000; neighbours 4 O at 1.77 Å
O ×24 at 0.9595 0.3452 0.3452; neighbours 2 Al at 1.74 Å, 2 Ca at 2.33–2.99 Å
O ×8 at 0.8904 0.8904 0.8904; neighbours 1 W at 1.77 Å, 1 Ca at 2.29 Å
Volume 407.3 Å³ per formula unit, formation energy -2037 kcal/mol

Ca4Al6WO16
Space group Fmm2 (No. 42), 108 atoms in the conventional cell
Cell: a = 10.507 Å, b = 11.585 Å, c = 10.312 Å
Ca ×8 at 0.0000 0.8080 0.1425; neighbours 7 O at 2.31–2.51 Å
Ca ×8 at 0.1895 0.0000 0.8086; neighbours 8 O at 2.32–3.13 Å
Al ×16 at 0.1746 0.8495 0.5289; neighbours 5 O at 1.77–1.99 Å
Al ×8 at 0.7500 0.7500 0.3094; neighbours 6 O at 1.77–2.11 Å
W ×4 at 0.0000 0.5000 0.8859; neighbours 8 O at 1.95–2.35 Å
O ×16 at 0.1234 0.8911 0.3031; neighbours 1 W at 2.00 Å, 1 Al at 2.11 Å, 2 Ca at 2.31–2.34 Å
O ×16 at 0.1558 0.6715 0.1973; neighbours 2 Al at 1.77 Å, 2 Ca at 2.32–2.34 Å
O ×8 at 0.0000 0.8743 0.5112; neighbours 2 Al at 1.87 Å, 1 W at 1.95 Å, 1 Ca at 2.51 Å
O ×16 at 0.8365 0.6872 0.4655; neighbours 3 Al at 1.87–1.99 Å, 2 Ca at 2.51–2.72 Å
O ×8 at 0.1907 0.0000 0.5054; neighbours 2 Al at 1.77 Å, 1 W at 2.35 Å, 2 Ca at 2.39–3.13 Å
Volume 313.8 Å³ per formula unit, formation energy -1910 kcal/mol

Ca2AlWO5
Space group Ima2 (No. 46), 36 atoms in the conventional cell
Cell: a = 14.250 Å, b = 5.890 Å, c = 5.345 Å
Ca ×8 at 0.3885 0.4568 0.5097; neighbours 8 O at 2.33–2.93 Å
Al ×4 at 0.2500 0.9173 0.5414; neighbours 4 O at 1.74–1.81 Å
W ×4 at 0.0000 0.0000 0.4971; neighbours 6 O at 1.99–2.18 Å
O ×4 at 0.2500 0.8464 0.8715; neighbours 2 Al at 1.80 Å, 2 Ca at 2.41 Å
O ×8 at 0.3502 0.4256 0.9724; neighbours 1 Al at 1.74 Å, 1 W at 2.18 Å, 3 Ca at 2.33–2.93 Å
O ×8 at 0.0134 0.7492 0.2494; neighbours 2 W at 1.99 Å, 4 Ca at 2.51–2.62 Å
Volume 112.2 Å³ per formula unit, formation energy -570 kcal/mol

CaYAlO4
Space group I4mm (No. 107), 14 atoms in the conventional cell
Cell: a = 3.623 Å, c = 11.782 Å
Ca ×2 at 0.5000 0.5000 0.1433; neighbours 9 O at 2.23–2.58 Å
Y ×2 at 0.0000 0.0000 0.3590; neighbours 9 O at 2.22–2.58 Å
Al ×2 at 0.0000 0.0000 0.0056; neighbours 6 O at 1.82–2.04 Å
O ×2 at 0.5000 0.5000 0.3328; neighbours 1 Al at 2.04 Å, 1 Ca at 2.23 Å, 4 Y at 2.58 Å
O ×2 at 0.0000 0.0000 0.1701; neighbours 1 Al at 1.94 Å, 1 Y at 2.22 Å, 4 Ca at 2.58 Å
O ×4 at 0.0000 0.5000 0.4946; neighbours 2 Al at 1.82 Å, 2 Y at 2.42 Å, 2 Ca at 2.52 Å
Volume 77.3 Å³ per formula unit, formation energy -586 kcal/mol
Same arrangement of atoms: SrCoGdO4, CaLaGaO4, SrEuScO4, SrCeAlO4

CaYAl3O7
Space group P2_1 (No. 4), 24 atoms in the conventional cell
Cell: a = 5.030 Å, b = 7.647 Å, c = 7.671 Å, β = 90.72 °
Ca ×2 at 0.9784 0.1592 0.9194; neighbours 8 O at 2.36–3.11 Å
Y ×2 at 0.9953 0.8398 0.5941; neighbours 8 O at 2.28–2.71 Å
Al ×2 at 0.5375 0.3566 0.1101; neighbours 4 O at 1.72–1.76 Å
Al ×2 at 0.5456 0.6446 0.3971; neighbours 4 O at 1.73–1.77 Å
Al ×2 at 0.5014 0.4995 0.7409; neighbours 4 O at 1.73–1.75 Å
O ×2 at 0.1961 0.3585 0.1279; neighbours 1 Al at 1.72 Å, 1 Y at 2.35 Å, 2 Ca at 2.46–2.49 Å
O ×2 at 0.2029 0.6434 0.4042; neighbours 1 Al at 1.73 Å, 2 Y at 2.35–2.53 Å, 1 Ca at 2.64 Å
O ×2 at 0.3064 0.0093 0.7547; neighbours 2 Al at 1.73 Å, 1 Y at 2.37 Å, 1 Ca at 2.38 Å
O ×2 at 0.6753 0.3953 0.9074; neighbours 2 Al at 1.73 Å, 2 Ca at 2.36–2.97 Å
O ×2 at 0.7250 0.5799 0.5866; neighbours 2 Al at 1.75–1.77 Å, 2 Y at 2.41–2.71 Å
O ×2 at 0.3022 0.3472 0.6319; neighbours 2 Al at 1.74 Å, 1 Y at 2.28 Å, 1 Ca at 3.11 Å
O ×2 at 0.2977 0.6668 0.8178; neighbours 2 Al at 1.75 Å, 1 Ca at 2.46 Å, 1 Y at 2.63 Å
Volume 147.5 Å³ per formula unit, formation energy -990 kcal/mol

CaYAl3O7
Space group Cmm2 (No. 35), 48 atoms in the conventional cell
Cell: a = 10.829 Å, b = 10.843 Å, c = 5.030 Å
Ca ×4 at 0.5000 0.1601 0.5150; neighbours 8 O at 2.40–2.89 Å
Y ×4 at 0.1609 0.0000 0.4857; neighbours 8 O at 2.29–2.82 Å
Al ×4 at 0.7500 0.2500 0.0002; neighbours 4 O at 1.74 Å
Al ×4 at 0.5000 0.3566 0.9568; neighbours 4 O at 1.73–1.75 Å
Al ×4 at 0.3541 0.0000 0.0433; neighbours 4 O at 1.72–1.76 Å
O ×8 at 0.6251 0.2872 0.7987; neighbours 2 Al at 1.74 Å, 1 Ca at 2.40 Å, 1 Y at 2.82 Å
O ×8 at 0.2789 0.1227 0.2050; neighbours 2 Al at 1.75 Å, 1 Y at 2.32 Å, 1 Ca at 2.89 Å
O ×4 at 0.5000 0.3690 0.3001; neighbours 1 Al at 1.73 Å, 2 Y at 2.43 Å, 1 Ca at 2.51 Å
O ×4 at 0.3471 0.0000 0.7018; neighbours 1 Al at 1.72 Å, 1 Y at 2.29 Å, 2 Ca at 2.58 Å
O ×2 at 0.5000 0.0000 0.1816; neighbours 2 Al at 1.73 Å, 2 Ca at 2.41 Å
O ×2 at 0.0000 0.0000 0.7976; neighbours 2 Al at 1.75 Å, 2 Y at 2.35 Å
Volume 147.6 Å³ per formula unit, formation energy -989 kcal/mol

Ca3ZnAl4O10
Space group Pca2_1 (No. 29), 72 atoms in the conventional cell
Cell: a = 16.716 Å, b = 5.114 Å, c = 10.671 Å
Ca ×4 at 0.8938 0.7923 0.0778; neighbours 6 O at 2.37–2.44 Å
Ca ×4 at 0.1097 0.2077 0.9296; neighbours 6 O at 2.30–2.52 Å
Ca ×4 at 0.2916 0.2271 0.7396; neighbours 8 O at 2.35–3.05 Å
Al ×4 at 0.7521 0.2977 0.9990; neighbours 4 O at 1.74–1.77 Å
Al ×4 at 0.9699 0.8641 0.7532; neighbours 4 O at 1.73–1.78 Å
Al ×4 at 0.3355 0.7624 0.2500; neighbours 4 O at 1.72–1.77 Å
Al ×4 at 0.4246 0.6328 0.8993; neighbours 4 O at 1.73–1.76 Å
Zn ×4 at 0.5800 0.3533 0.1014; neighbours 4 O at 1.90–1.96 Å
O ×4 at 0.4281 0.9738 0.8860; neighbours 2 Al at 1.75–1.78 Å, 2 Ca at 2.44–3.05 Å
O ×4 at 0.2883 0.9098 0.1188; neighbours 2 Al at 1.77 Å, 2 Ca at 2.37–2.47 Å
O ×4 at 0.7855 0.0936 0.3790; neighbours 2 Al at 1.77 Å, 2 Ca at 2.40–2.56 Å
O ×4 at 0.9956 0.4911 0.0016; neighbours 1 Al at 1.73 Å, 1 Zn at 1.94 Å, 2 Ca at 2.43–2.52 Å
O ×4 at 0.8304 0.4928 0.9402; neighbours 2 Al at 1.76 Å, 2 Ca at 2.37–2.66 Å
O ×4 at 0.0848 0.0152 0.1256; neighbours 1 Al at 1.75 Å, 1 Zn at 1.90 Å, 2 Ca at 2.35–2.63 Å
O ×4 at 0.5717 0.0707 0.7507; neighbours 2 Al at 1.73–1.77 Å, 2 Ca at 2.40–2.46 Å
O ×4 at 0.8188 0.5153 0.5579; neighbours 1 Al at 1.74 Å, 1 Zn at 1.94 Å, 2 Ca at 2.30–2.39 Å
O ×4 at 0.8347 0.5739 0.2499; neighbours 1 Al at 1.72 Å, 3 Ca at 2.35–2.41 Å
O ×4 at 0.4419 0.4655 0.7593; neighbours 2 Al at 1.75 Å, 1 Zn at 1.96 Å, 1 Ca at 2.80 Å
Volume 228.1 Å³ per formula unit, formation energy -1358 kcal/mol


## Relaxed crystal structure (±0.03 eV per atom)

NaCaAlFeSi4O12
Space group P2 (No. 3), 80 atoms in the conventional cell
Cell: a = 5.234 Å, b = 8.727 Å, c = 18.392 Å, β = 90.68 °
Na ×1 at 0.0000 0.5453 0.0000
Na ×2 at 0.7438 0.0502 0.2457
Na ×1 at 0.5000 0.9487 0.0000
Ca ×2 at 0.7626 0.4490 0.7533
Ca ×1 at 0.0000 0.9472 0.5000
Ca ×1 at 0.5000 0.5536 0.5000
Al ×2 at 0.2434 0.8485 0.2444
Al ×1 at 0.5000 0.3437 0.0000
Al ×1 at 0.0000 0.1503 0.0000
Fe ×1 at 0.0000 0.3396 0.5000
Fe ×2 at 0.7427 0.6616 0.2439
Fe ×1 at 0.5000 0.1591 0.5000
Si ×2 at 0.4237 0.8483 0.6115
Si ×2 at 0.1534 0.1512 0.3504
Si ×2 at 0.0846 0.6635 0.3897
Si ×2 at 0.9140 0.8439 0.1015
Si ×2 at 0.8278 0.3349 0.1401
Si ×2 at 0.6704 0.1518 0.8580
Si ×2 at 0.5950 0.6583 0.8992
Si ×2 at 0.3436 0.3403 0.6480
O ×2 at 0.3130 0.7763 0.4259
O ×2 at 0.3555 0.0058 0.5739
O ×2 at 0.3415 0.3425 0.5608
O ×2 at 0.0680 0.2309 0.1733
O ×2 at 0.1548 0.1527 0.4375
O ×2 at 0.1156 0.9907 0.3106
O ×2 at 0.0985 0.6779 0.3028
O ×2 at 0.1398 0.5023 0.4259
O ×2 at 0.1893 0.7328 0.5803
O ×2 at 0.8372 0.7568 0.9323
O ×2 at 0.9352 0.8380 0.1895
O ×2 at 0.8834 0.0103 0.0663
O ×2 at 0.8184 0.3161 0.0522
O ×2 at 0.8840 0.4998 0.1716
O ×2 at 0.9208 0.2649 0.3201
O ×2 at 0.5861 0.2357 0.6795
O ×2 at 0.6780 0.1731 0.9458
O ×2 at 0.6262 0.9878 0.8230
O ×2 at 0.6121 0.6722 0.8113
O ×2 at 0.6126 0.4891 0.9331
O ×2 at 0.6634 0.7452 0.0745
O ×2 at 0.4503 0.8391 0.6983
O ×2 at 0.3888 0.5019 0.6863
O ×2 at 0.4365 0.2627 0.8267
Volume 210.0 Å³ per formula unit, formation energy -61.31 eV per formula unit